Polymorphs of Mg6WCu (calculated, from a machine-learned potential, ±7 meV/atom)

1) Amm2, 149.6 Å³ per formula unit, energy above the lowest 56 meV/atom; a = 4.756 Å, b = 5.984 Å, c = 10.513 Å
   Mg (0.000, 0.252, 0.422): 8 Mg at 2.95–3.01 Å, 2 Cu at 2.97–3.08 Å, 2 W at 3.01–3.04 Å
   Mg (0.500, 0.742, 0.087): 8 Mg at 2.88–3.17 Å, 2 W at 2.92 Å, 2 Cu at 2.96 Å
   Mg (0.500, 0.000, 0.319): 2 Cu at 2.87 Å, 10 Mg at 2.88–3.17 Å
   Mg (0.500, 0.500, 0.324): 2 W at 2.86 Å, 10 Mg at 2.88–3.17 Å
   Cu (0.000, 0.000, 0.166): 10 Mg at 2.87–3.08 Å, 2 W at 2.99 Å
   W (0.000, 0.500, 0.172): 10 Mg at 2.86–3.04 Å, 2 Cu at 2.99 Å

2) Amm2, 152.0 Å³ per formula unit, energy above the lowest 0 meV/atom; a = 4.369 Å, b = 7.514 Å, c = 9.261 Å
   Mg (0.000, 0.236, 0.119): 1 Cu at 2.56 Å, 8 Mg at 2.83–3.33 Å, 2 W at 2.95 Å
   Mg (0.000, 0.500, 0.902): 10 Mg at 2.83–3.16 Å, 2 W at 2.94 Å
   Mg (0.500, 0.203, 0.886): 2 Cu at 2.79 Å, 2 W at 2.94–3.08 Å, 9 Mg at 2.94–3.33 Å
   Mg (0.500, 0.500, 0.679): 10 Mg at 2.87–3.11 Å
   Cu (0.000, 0.500, 0.295): 6 Mg at 2.56–2.79 Å, 2 W at 2.75 Å
   W (0.500, 0.500, 0.114): 2 Cu at 2.75 Å, 10 Mg at 2.94–3.08 Å